## Relaxed crystal structures (calculated, from a machine-learned potential, ±0.05 eV per atom)

### Tm5Si2Sb2
Space group Cmce (No. 64), 36 atoms in the conventional cell
Cell: a = 14.780 Å, b = 7.699 Å, c = 7.712 Å
Tm ×16 at 0.6260 0.1637 0.1635
Tm ×4 at 0.5000 0.0000 0.5000
Si ×8 at 0.5000 0.1368 0.8640
Sb ×8 at 0.7050 0.0000 0.5000
Volume 219.4 Å³ per formula unit, formation energy -9.29 eV per formula unit

---

### Ta3SBr7
Space group Cm (No. 8), 22 atoms in the conventional cell
Cell: a = 12.224 Å, b = 7.054 Å, c = 8.718 Å, β = 133.96 °
Ta ×2 at 0.8517 0.5000 0.3865
Ta ×4 at 0.0547 0.2976 0.3878
S ×2 at 0.8505 0.5000 0.1103
Br ×2 at 0.2627 0.0000 0.6070
Br ×2 at 0.8729 0.0000 0.1617
Br ×2 at 0.2896 0.5000 0.6575
Br ×4 at 0.6258 0.7539 0.1608
Br ×4 at 0.0347 0.7537 0.6556
Volume 270.5 Å³ per formula unit, formation energy -11.95 eV per formula unit

---

### CeSe2
Space group P1 (No. 1), 24 atoms in the conventional cell
Cell: a = 8.609 Å, b = 11.388 Å, c = 11.389 Å, α = 67.85 °, β = 70.52 °, γ = 68.04 °
Ce ×1 at 0.4684 0.7658 0.3360
Ce ×1 at 0.4601 0.3592 0.4426
Ce ×1 at 0.2436 0.5719 0.6840
Ce ×1 at 0.8441 0.4683 0.2970
Ce ×1 at 0.7109 0.0450 0.2482
Ce ×1 at 0.2169 0.5906 0.1916
Ce ×1 at 0.2660 0.2901 0.0085
Ce ×1 at 0.1857 0.1333 0.3765
Se ×1 at 0.3721 0.2763 0.7378
Se ×1 at 0.5939 0.5267 0.5311
Se ×1 at 0.1837 0.6412 0.4315
Se ×1 at 0.5625 0.5816 0.1754
Se ×1 at 0.8065 0.2093 0.5246
Se ×1 at 0.8478 0.7617 0.2403
Se ×1 at 0.0580 0.5769 0.9939
Se ×1 at 0.4364 0.0248 0.1495
Se ×1 at 0.4392 0.2966 0.2065
Se ×1 at 0.0993 0.3775 0.4420
Se ×1 at 0.9556 0.2286 0.1904
Se ×1 at 0.1974 0.8689 0.5484
Se ×1 at 0.4601 0.9128 0.5195
Se ×1 at 0.0705 0.3613 0.8059
Se ×1 at 0.3580 0.5551 0.9138
Se ×1 at 0.6634 0.0765 0.5050
Volume 116.8 Å³ per formula unit, formation energy -4.66 eV per formula unit

---

### Y2WO6
Space group P2/c (No. 13), 36 atoms in the conventional cell
Cell: a = 7.581 Å, b = 5.318 Å, c = 11.319 Å, β = 104.57 °
Y ×4 at 0.7000 0.1900 0.5780
Y ×2 at 0.5000 0.2624 0.2500
Y ×2 at 0.0000 0.3172 0.2500
W ×4 at 0.7800 0.7472 0.3877
O ×4 at 0.1335 0.8497 0.9518
O ×4 at 0.6467 0.4813 0.4300
O ×4 at 0.2105 0.0126 0.2284
O ×4 at 0.0106 0.6406 0.3895
O ×4 at 0.2837 0.4643 0.7708
O ×4 at 0.5635 0.0349 0.8969
Volume 110.4 Å³ per formula unit, formation energy -30.11 eV per formula unit

---

### Mg14HfCO16
Space group Cm (No. 8), 64 atoms in the conventional cell
Cell: a = 12.291 Å, b = 12.301 Å, c = 4.177 Å, β = 90.47 °
Hf ×2 at 0.5036 0.0000 0.9801
Mg ×4 at 0.2481 0.7536 0.9804
Mg ×4 at 0.1308 0.8742 0.4725
Mg ×4 at 0.3732 0.6351 0.4831
Mg ×4 at 0.3699 0.1300 0.4794
Mg ×4 at 0.6340 0.8690 0.4800
Mg ×2 at 0.2339 0.0000 0.9761
Mg ×4 at 0.5026 0.7319 0.9825
Mg ×2 at 0.7984 0.0000 0.9685
C ×2 at 0.0098 0.0000 0.4275
O ×4 at 0.1377 0.1349 0.9717
O ×4 at 0.3800 0.8833 0.9795
O ×4 at 0.3614 0.3517 0.9960
O ×4 at 0.6156 0.1254 0.9802
O ×2 at 0.2586 0.0000 0.4764
O ×4 at 0.4999 0.7539 0.4829
O ×2 at 0.7436 0.0000 0.4735
O ×2 at 0.9454 0.0000 0.6776
O ×4 at 0.2494 0.7526 0.4819
O ×2 at 0.5019 0.0000 0.4801
Volume 315.8 Å³ per formula unit, formation energy -89.55 eV per formula unit

---

### Na8Zn2Ga2Si3S3O24
Space group P1 (No. 1), 126 atoms in the conventional cell
Cell: a = 8.774 Å, b = 8.927 Å, c = 22.202 Å, α = 83.49 °, β = 84.92 °, γ = 61.13 °
Na: neighbours 5 to 8 O at 2.15–3.04 Å
Zn: neighbours 4 to 6 O at 1.88–2.34 Å
Ga: neighbours 4 to 6 O at 1.81–2.19 Å
Si: neighbours 4 O at 1.58–1.71 Å
S: neighbours 4 O at 1.44–1.50 Å
O: neighbours 0 to 1 Si at 1.58–1.71 Å, 0 to 1 Zn at 1.88–2.34 Å, 1 to 4 Na at 2.15–3.04 Å, 0 to 1 S at 1.44–1.50 Å, 0 to 1 Ga at 1.81–2.19 Å
Volume 504.0 Å³ per formula unit, formation energy -93.42 eV per formula unit